Crystal structures (calculated, from a machine-learned potential, ±1.2 kcal/mol per atom)

### Sm3Er
Space group Pm-3m (No. 221), 4 atoms in the conventional cell
Cell: a = 5.014 Å
Sm ×3 at 0.5000 0.0000 0.0000; neighbours 4 Er at 3.55 Å, 8 Sm at 3.55 Å
Er ×1 at 0.5000 0.5000 0.5000; neighbours 12 Sm at 3.55 Å
Volume 126.1 Å³ per formula unit, formation energy 2 kcal/mol

---

### SmEr3
Space group P6_3/mmc (No. 194), 8 atoms in the conventional cell
Cell: a = 7.091 Å, c = 5.633 Å
Sm ×2 at 0.3333 0.6667 0.7500; neighbours 12 Er at 3.49–3.55 Å
Er ×6 at 0.1656 0.3312 0.2500; neighbours 8 Er at 3.47–3.57 Å, 4 Sm at 3.49–3.55 Å
Volume 122.7 Å³ per formula unit, formation energy 0 kcal/mol

---

### SmErZn2
Space group Fm-3m (No. 225), 16 atoms in the conventional cell
Cell: a = 7.113 Å
Sm ×4 at 0.5000 0.5000 0.5000; neighbours 8 Zn at 3.08 Å, 6 Er at 3.56 Å
Er ×4 at 0.0000 0.0000 0.0000; neighbours 8 Zn at 3.08 Å, 6 Sm at 3.56 Å
Zn ×8 at 0.7500 0.7500 0.7500; neighbours 4 Sm at 3.08 Å, 4 Er at 3.08 Å
Volume 90.0 Å³ per formula unit, formation energy -33 kcal/mol

---

### ErSn2
Space group Cmcm (No. 63), 12 atoms in the conventional cell
Cell: a = 4.343 Å, b = 16.041 Å, c = 4.270 Å
Er ×4 at 0.0000 0.4012 0.7500; neighbours 10 Sn at 3.10–3.39 Å, 6 Er at 3.82–4.34 Å
Sn ×4 at 0.5000 0.2517 0.7500; neighbours 4 Sn at 3.05 Å, 4 Er at 3.23–3.25 Å
Sn ×4 at 0.5000 0.4363 0.2500; neighbours 2 Sn at 2.96 Å, 6 Er at 3.10–3.39 Å
Volume 74.4 Å³ per formula unit, formation energy -48 kcal/mol

---

### Er5Sn3
Space group P6_3/mcm (No. 193), 16 atoms in the conventional cell
Cell: a = 8.794 Å, c = 6.400 Å
Er ×6 at 0.0000 0.7606 0.7500; neighbours 5 Sn at 3.03–3.48 Å, 10 Er at 3.65–3.83 Å
Er ×4 at 0.3333 0.6667 0.5000; neighbours 6 Sn at 3.14 Å, 8 Er at 3.20–3.78 Å
Sn ×6 at 0.3953 0.0000 0.7500; neighbours 9 Er at 3.03–3.48 Å
Volume 214.3 Å³ per formula unit, formation energy -157 kcal/mol

---

### ErSn3
Space group Amm2 (No. 38), 16 atoms in the conventional cell
Cell: a = 4.349 Å, b = 4.351 Å, c = 21.650 Å
Er ×2 at 0.5000 0.0000 0.4815; neighbours 12 Sn at 3.08–3.44 Å, 4 Er at 4.35 Å
Er ×2 at 0.0000 0.0000 0.2092; neighbours 9 Sn at 3.13–3.25 Å, 4 Er at 4.35 Å
Sn ×2 at 0.5000 0.0000 0.0981; neighbours 6 Sn at 3.08–3.42 Å, 4 Er at 3.24–3.33 Å
Sn ×2 at 0.5000 0.5000 0.2351; neighbours 1 Sn at 2.91 Å, 4 Er at 3.13 Å
Sn ×2 at 0.5000 0.5000 0.3696; neighbours 7 Sn at 2.91–3.17 Å, 2 Er at 3.26 Å
Sn ×2 at 0.0000 0.5000 0.4764; neighbours 4 Er at 3.08 Å, 8 Sn at 3.17–3.42 Å
Sn ×2 at 0.0000 0.0000 0.3583; neighbours 6 Sn at 3.09–3.36 Å, 3 Er at 3.23–3.44 Å
Sn ×2 at 0.0000 0.5000 0.0980; neighbours 6 Sn at 3.08–3.42 Å, 4 Er at 3.25–3.33 Å
Volume 102.4 Å³ per formula unit, formation energy -40 kcal/mol

---

### Er3Sn7
Space group Cmmm (No. 65), 20 atoms in the conventional cell
Cell: a = 4.305 Å, b = 26.154 Å, c = 4.375 Å
Er ×2 at 0.5000 0.5000 0.0000; neighbours 12 Sn at 3.07–3.33 Å, 4 Er at 4.30–4.37 Å
Er ×4 at 0.0000 0.6885 0.5000; neighbours 10 Sn at 3.13–3.41 Å, 6 Er at 3.87–4.37 Å
Sn ×2 at 0.0000 0.5000 0.5000; neighbours 4 Er at 3.07 Å, 8 Sn at 3.31–3.35 Å
Sn ×4 at 0.0000 0.5968 0.0000; neighbours 6 Sn at 3.07–3.35 Å, 4 Er at 3.24–3.32 Å
Sn ×4 at 0.0000 0.9040 0.5000; neighbours 6 Sn at 3.07–3.31 Å, 4 Er at 3.24–3.33 Å
Sn ×4 at 0.0000 0.7883 0.0000; neighbours 2 Sn at 2.94 Å, 6 Er at 3.13–3.41 Å
Volume 246.3 Å³ per formula unit, formation energy -145 kcal/mol

---

### Er2Sn5
Space group Pmmn (No. 59), 14 atoms in the conventional cell, origin choice 2
Cell: a = 4.288 Å, b = 4.349 Å, c = 18.845 Å
Er ×2 at 0.2500 0.7500 0.6994; neighbours 10 Sn at 3.13–3.46 Å, 6 Er at 3.89–4.35 Å
Er ×2 at 0.2500 0.2500 0.1282; neighbours 10 Sn at 3.10–3.37 Å, 6 Er at 3.89–4.35 Å
Sn ×2 at 0.2500 0.2500 0.4245; neighbours 5 Sn at 2.87–3.05 Å, 2 Er at 3.17 Å
Sn ×2 at 0.2500 0.2500 0.5768; neighbours 5 Sn at 2.87–3.05 Å, 2 Er at 3.17 Å
Sn ×2 at 0.2500 0.7500 0.2646; neighbours 2 Sn at 2.94 Å, 6 Er at 3.13–3.37 Å
Sn ×2 at 0.2500 0.2500 0.8425; neighbours 2 Sn at 2.94 Å, 6 Er at 3.10–3.46 Å
Sn ×2 at 0.2500 0.7500 0.0018; neighbours 4 Sn at 3.05 Å, 4 Er at 3.22–3.26 Å
Volume 175.7 Å³ per formula unit, formation energy -98 kcal/mol